Relaxed crystal structure (calculated, ±3 kJ/mol per atom)

Na2Ga2Nb2Si3S3O24
Space group P1 (No. 1), 108 atoms in the conventional cell
Cell: a = 8.519 Å, b = 8.550 Å, c = 22.173 Å, α = 91.06 °, β = 90.15 °, γ = 119.55 °
Na: neighbours 5 to 7 O at 2.23–3.04 Å
Nb: neighbours 6 O at 1.80–2.29 Å
Ga: neighbours 5 to 6 O at 1.79–2.25 Å
Si: neighbours 4 O at 1.56–1.70 Å
S: neighbours 4 O at 1.42–1.53 Å
O: neighbours 0 to 1 Si at 1.56–1.70 Å, 0 to 1 Ga at 1.79–2.25 Å, 0 to 1 S at 1.42–1.53 Å, 0 to 1 Na at 2.23–3.04 Å, 0 to 1 Nb at 1.80–2.29 Å
Volume 468.2 Å³ per formula unit, formation energy -8044 kJ/mol


Relaxed crystal structure (±5 kJ/mol per atom)

Mg3Si2
Space group C2/m (No. 12), 10 atoms in the conventional cell
Cell: a = 6.887 Å, b = 7.763 Å, c = 4.284 Å, β = 123.92 °
Mg ×4 at 0.5000 0.2050 0.0000; neighbours 6 Si at 2.79–3.05 Å, 7 Mg at 3.14–3.51 Å
Mg ×2 at 0.0000 0.0000 0.5000; neighbours 4 Si at 2.68–2.76 Å, 8 Mg at 3.14–3.28 Å
Si ×4 at 0.7068 0.0000 0.7261; neighbours 1 Si at 2.39 Å, 8 Mg at 2.68–3.05 Å
Volume 95.0 Å³ per formula unit, formation energy -14 kJ/mol